## Crystal structures of CaEr4Zr4O14 (calculated, ±4 kcal/mol)

1) Pm, 321.8 Å³ per formula unit, energy above the lowest 66.8 kcal/mol; a = 7.873 Å, b = 3.421 Å, c = 12.060 Å, β = 97.8 °
   Ca: 6 O at 2.15–2.41 Å
   Er: 4 to 6 O at 2.14–2.48 Å
   Zr: 6 to 7 O at 2.03–2.35 Å
   O: 0 to 4 Zr at 2.03–2.35 Å, 0 to 3 Er at 2.14–2.48 Å, 0 to 2 Ca at 2.15–2.41 Å

2) Pm, 310.6 Å³ per formula unit, energy above the lowest 49.7 kcal/mol; a = 8.447 Å, b = 3.457 Å, c = 10.906 Å, β = 102.7 °
   Ca: 5 O at 2.27–2.38 Å
   Er: 5 to 6 O at 2.13–2.82 Å
   Zr: 7 O at 1.98–2.53 Å
   O: 0 to 3 Er at 2.13–2.82 Å, 0 to 4 Zr at 1.98–2.53 Å, 0 to 2 Ca at 2.27–2.38 Å

3) Cm, 275.8 Å³ per formula unit, energy above the lowest 0.0 kcal/mol; a = 17.771 Å, b = 3.201 Å, c = 9.981 Å, β = 103.7 °
   Ca: 8 O at 2.32–3.07 Å
   Er: 7 to 8 O at 2.18–3.09 Å
   Zr: 7 O at 2.02–2.61 Å
   O: 0 to 4 Zr at 2.02–2.61 Å, 0 to 5 Er at 2.18–3.09 Å, 0 to 2 Ca at 2.32–3.07 Å

## Crystal structures of Er2Zr2O7 (±1.7 kcal/mol)

A) C2/m, 175.7 Å³ per formula unit, relative energy 21.9 kcal/mol
   Er: 6 O at 2.19–2.31 Å
   Zr: 5 O at 1.95–2.31 Å
   O: 1 to 2 Zr at 1.95–2.31 Å, 0 to 2 Er at 2.19–2.31 Å

B) Pmma, 137.7 Å³ per formula unit, relative energy 24.2 kcal/mol
   Er: 6 O at 2.15–2.27 Å
   Zr: 8 O at 2.13–2.51 Å
   O: 0 to 3 Er at 2.15–2.27 Å, 1 to 4 Zr at 2.13–2.51 Å

C) Fd-3m, 141.2 Å³ per formula unit, relative energy 0.0 kcal/mol
   Er: 8 O at 2.25–2.47 Å
   Zr: 6 O at 2.07 Å
   O: 0 to 2 Zr at 2.07 Å, 2 to 4 Er at 2.25–2.47 Å